# Crystal structures (computed, machine-learned potential, ±1.2 kcal/mol per atom)

### Rb2CoHgF6
Space group Fm-3m (No. 225), 40 atoms in the conventional cell
Cell: a = 8.577 Å
Rb ×8 at 0.7500 0.7500 0.7500; neighbours 12 F at 3.03 Å
Co ×4 at 0.0000 0.0000 0.5000; neighbours 6 F at 2.03 Å
Hg ×4 at 0.0000 0.0000 0.0000; neighbours 6 F at 2.26 Å
F ×24 at 0.0000 0.0000 0.7366; neighbours 1 Co at 2.03 Å, 1 Hg at 2.26 Å, 4 Rb at 3.03 Å
Volume 157.8 Å³ per formula unit, formation energy -554 kcal/mol
Same arrangement of atoms: Sr2LaTaO6, Ba2DyWO6, Cs2KAuF6, Ba2PuTaO6

---

### Li2Mn2F7
Space group P2_1/c (No. 14), 44 atoms in the conventional cell
Cell: a = 7.594 Å, b = 7.095 Å, c = 10.252 Å, β = 91.10 °
Li ×4 at 0.6730 0.8629 0.3743; neighbours 4 F at 1.77–1.97 Å
Li ×4 at 0.8153 0.6424 0.6322; neighbours 4 F at 1.84–1.95 Å
Mn ×4 at 0.3833 0.8781 0.0959; neighbours 6 F at 2.00–2.20 Å
Mn ×4 at 0.8942 0.1451 0.5860; neighbours 6 F at 1.82–2.18 Å
F ×4 at 0.9479 0.6532 0.0561; neighbours 2 Mn at 1.91–2.18 Å, 1 Li at 1.94 Å
F ×4 at 0.2421 0.8909 0.2706; neighbours 2 Mn at 1.83–2.11 Å
F ×4 at 0.4009 0.3559 0.2905; neighbours 2 Li at 1.77–1.84 Å, 1 Mn at 2.00 Å
F ×4 at 0.4201 0.1598 0.0476; neighbours 1 Li at 1.80 Å, 2 Mn at 2.08–2.13 Å
F ×4 at 0.9125 0.6749 0.8080; neighbours 1 Mn at 1.82 Å, 2 Li at 1.95–1.97 Å
F ×4 at 0.7054 0.0962 0.4663; neighbours 2 Mn at 1.90–2.20 Å, 1 Li at 1.92 Å
F ×4 at 0.8274 0.4151 0.5443; neighbours 1 Li at 1.85 Å, 2 Mn at 2.02–2.15 Å
Volume 138.1 Å³ per formula unit, formation energy -746 kcal/mol

---

### Ho3Al5O12
Space group Ia-3d (No. 230), 160 atoms in the conventional cell
Cell: a = 11.960 Å
Ho ×24 at 0.0000 0.2500 0.6250; neighbours 8 O at 2.30–2.42 Å
Al ×24 at 0.5000 0.7500 0.3750; neighbours 4 O at 1.76 Å
Al ×16 at 0.2500 0.2500 0.2500; neighbours 6 O at 1.92 Å
O ×96 at 0.1990 0.7806 0.8990; neighbours 2 Al at 1.76–1.92 Å, 2 Ho at 2.30–2.42 Å
Volume 213.9 Å³ per formula unit, formation energy -1711 kcal/mol
Same arrangement of atoms: Gd3Ga5O12, La3Al5O12, Dy3Fe5O12, La3Fe5O12

---

### Lu3Ni11Ge4
Space group P6_3/mmc (No. 194), 36 atoms in the conventional cell
Cell: a = 8.180 Å, c = 8.465 Å
Lu ×6 at 0.1966 0.3932 0.2500; neighbours 5 Ge at 2.79–3.04 Å, 10 Ni at 2.86–2.97 Å, 2 Lu at 3.36 Å
Ni ×12 at 0.1555 0.3110 0.5941; neighbours 6 Ni at 2.56–2.72 Å, 3 Ge at 2.57 Å, 3 Lu at 2.87–2.97 Å
Ni ×6 at 0.5648 0.1297 0.2500; neighbours 2 Ge at 2.31 Å, 8 Ni at 2.50–2.56 Å, 2 Lu at 2.86 Å
Ni ×4 at 0.3333 0.6667 0.9971; neighbours 3 Ge at 2.36 Å, 6 Ni at 2.54–2.64 Å, 3 Lu at 2.89 Å
Ge ×6 at 0.5000 0.0000 0.0000; neighbours 8 Ni at 2.31–2.57 Å, 4 Lu at 3.04 Å
Ge ×2 at 0.0000 0.0000 0.2500; neighbours 6 Ni at 2.57 Å, 3 Lu at 2.79 Å
Volume 245.3 Å³ per formula unit, formation energy -209 kcal/mol
Same arrangement of atoms: Tm3Ni11Ge4, Er3Cu11Si4, Dy3Cu11Si4, Dy3Ni11Ge4

---

### Nb5Ni
Space group Fd-3m (No. 227), 96 atoms in the conventional cell, origin choice 2
Cell: a = 11.797 Å
Nb ×32 at 0.5371 0.7129 0.5371; neighbours 3 Ni at 2.59 Å, 9 Nb at 2.72–3.04 Å
Nb ×48 at 0.3750 0.8750 0.1887; neighbours 12 Nb at 2.72–3.13 Å, 2 Ni at 3.05 Å
Ni ×16 at 0.2500 0.7500 0.0000; neighbours 12 Nb at 2.59–3.05 Å
Volume 102.6 Å³ per formula unit, formation energy 17 kcal/mol

---

### TcAs3
Space group Imm2 (No. 44), 8 atoms in the conventional cell
Cell: a = 3.793 Å, b = 7.647 Å, c = 4.823 Å
Tc ×2 at 0.5000 0.5000 0.3188; neighbours 8 As at 2.46–2.72 Å
As ×4 at 0.0000 0.6866 0.5930; neighbours 2 As at 2.41–2.85 Å, 3 Tc at 2.63–2.72 Å
As ×2 at 0.5000 0.0000 0.4953; neighbours 2 As at 2.41 Å, 2 Tc at 2.46 Å
Volume 69.9 Å³ per formula unit, formation energy 2 kcal/mol

---

### AgC2SbN2Cl2F6
Space group P2_1/c (No. 14), 28 atoms in the conventional cell
Cell: a = 7.748 Å, b = 8.791 Å, c = 8.931 Å, β = 124.80 °
Ag ×2 at 0.0000 0.5000 0.0000; neighbours 2 N at 2.12 Å
Sb ×2 at 0.0000 0.0000 0.0000; neighbours 6 F at 1.88 Å
C ×4 at 0.6003 0.3241 0.6550; neighbours 1 N at 1.15 Å, 1 Cl at 1.61 Å
N ×4 at 0.7259 0.3919 0.7819; neighbours 1 C at 1.15 Å, 1 Ag at 2.12 Å
Cl ×4 at 0.4231 0.2324 0.4752; neighbours 1 C at 1.61 Å
F ×4 at 0.9278 0.0631 0.7696; neighbours 1 Sb at 1.88 Å
F ×4 at 0.7308 0.0563 0.9325; neighbours 1 Sb at 1.88 Å
F ×4 at 0.1040 0.1953 0.0964; neighbours 1 Sb at 1.88 Å
Volume 249.7 Å³ per formula unit, formation energy -370 kcal/mol

---

### MgSnO2
Space group P-1 (No. 2), 16 atoms in the conventional cell
Cell: a = 3.286 Å, b = 8.246 Å, c = 9.300 Å, α = 73.65 °, β = 89.70 °, γ = 87.56 °
Mg ×2 at 0.7589 0.3363 0.5165; neighbours 6 O at 2.03–2.37 Å
Mg ×2 at 0.1903 0.1119 0.2878; neighbours 4 O at 1.93–2.00 Å
Sn ×2 at 0.5774 0.5612 0.7988; neighbours 3 O at 2.07–2.28 Å
Sn ×2 at 0.2743 0.1893 0.8236; neighbours 3 O at 2.14–2.16 Å
O ×2 at 0.7130 0.5760 0.3527; neighbours 3 Mg at 2.13–2.37 Å, 2 Sn at 2.16–2.28 Å
O ×2 at 0.3109 0.7881 0.8134; neighbours 2 Mg at 1.93–1.98 Å, 1 Sn at 2.07 Å
O ×2 at 0.7434 0.7251 0.5911; neighbours 3 Mg at 2.00–2.09 Å, 1 Sn at 2.11 Å
O ×2 at 0.7865 0.1283 0.6992; neighbours 2 Mg at 1.95–2.05 Å, 2 Sn at 2.14–2.16 Å
Volume 60.4 Å³ per formula unit, formation energy -187 kcal/mol

---

Li4FeV3O10
Space group P-4m2 (No. 115), 18 atoms in the conventional cell
Cell: a = 6.590 Å, c = 4.513 Å
Li ×4 at 0.7358 0.2642 0.0000; neighbours 4 O at 1.94–2.16 Å
V ×2 at 0.0000 0.5000 0.6036; neighbours 5 O at 1.64–2.00 Å
V ×1 at 0.0000 0.0000 0.5000; neighbours 4 O at 1.71 Å
Fe ×1 at 0.5000 0.5000 0.5000; neighbours 4 O at 1.87 Å
O ×4 at 0.5000 0.2715 0.2558; neighbours 1 Fe at 1.87 Å, 1 V at 1.90 Å, 2 Li at 1.94 Å
O ×2 at 0.0000 0.5000 0.2400; neighbours 1 V at 1.64 Å
O ×4 at 0.0000 0.7922 0.7272; neighbours 2 V at 1.71–2.00 Å, 2 Li at 2.16 Å
Volume 196.0 Å³ per formula unit, formation energy -974 kcal/mol

---

LiMnF4
Space group P2_1/c (No. 14), 24 atoms in the conventional cell
Cell: a = 9.876 Å, b = 4.589 Å, c = 5.667 Å, β = 91.96 °
Li ×2 at 0.0000 0.0000 0.0000; neighbours 6 F at 2.00–2.07 Å
Li ×2 at 0.5000 0.0000 0.0000; neighbours 6 F at 2.01–2.06 Å
Mn ×4 at 0.2506 0.0008 0.2925; neighbours 6 F at 1.82–2.12 Å
F ×4 at 0.5921 0.2030 0.7241; neighbours 1 Mn at 1.82 Å, 2 Li at 2.05 Å
F ×4 at 0.0932 0.2072 0.2811; neighbours 1 Mn at 1.82 Å, 2 Li at 2.05–2.07 Å
F ×4 at 0.3315 0.2436 0.0116; neighbours 2 Mn at 1.87–2.12 Å, 1 Li at 2.01 Å
F ×4 at 0.8297 0.2302 0.9493; neighbours 2 Mn at 1.89–2.10 Å, 1 Li at 2.00 Å
Volume 64.2 Å³ per formula unit, formation energy -403 kcal/mol

---

Mg149V
Space group P-6m2 (No. 187), 150 atoms in the conventional cell
Cell: a = 15.880 Å, c = 15.527 Å
Mg ×6 at 0.9350 0.6670 0.5000; neighbours 12 Mg at 3.16–3.23 Å
Mg ×6 at 0.1386 0.6670 0.5000; neighbours 11 Mg at 3.09–3.23 Å, 1 V at 3.10 Å
Mg ×3 at 0.9332 0.8664 0.5000; neighbours 12 Mg at 3.17 Å
Mg ×3 at 0.1334 0.8666 0.5000; neighbours 12 Mg at 3.16–3.21 Å
Mg ×3 at 0.5329 0.0657 0.5000; neighbours 12 Mg at 3.16–3.21 Å
Mg ×3 at 0.7335 0.2665 0.5000; neighbours 12 Mg at 3.17–3.19 Å
Mg ×6 at 0.3982 0.7964 0.6619; neighbours 1 V at 3.08 Å, 11 Mg at 3.09–3.22 Å
Mg ×12 at 0.5994 0.9994 0.6663; neighbours 12 Mg at 3.16–3.21 Å
Mg ×6 at 0.3999 0.1999 0.6664; neighbours 12 Mg at 3.17–3.19 Å
Mg ×6 at 0.6006 0.8003 0.6666; neighbours 12 Mg at 3.16–3.18 Å
Mg ×6 at 0.6000 0.2000 0.6667; neighbours 12 Mg at 3.17 Å
Mg ×2 at 0.0000 0.0000 0.6668; neighbours 12 Mg at 3.17 Å
Mg ×12 at 0.8001 0.8001 0.6668; neighbours 12 Mg at 3.17 Å
Mg ×12 at 0.5327 0.8662 0.8320; neighbours 12 Mg at 3.16–3.22 Å
Mg ×2 at 0.3333 0.6667 0.8328; neighbours 12 Mg at 3.17–3.20 Å
Mg ×12 at 0.9335 0.6666 0.8331; neighbours 12 Mg at 3.17 Å
Mg ×6 at 0.5334 0.0668 0.8334; neighbours 12 Mg at 3.17 Å
Mg ×6 at 0.9333 0.8666 0.8335; neighbours 12 Mg at 3.17 Å
Mg ×6 at 0.5334 0.2667 0.8334; neighbours 12 Mg at 3.17 Å
Mg ×6 at 0.1334 0.8666 0.8336; neighbours 12 Mg at 3.17–3.18 Å
Mg ×3 at 0.5996 0.7998 0.0000; neighbours 12 Mg at 3.17–3.19 Å
Mg ×3 at 0.4000 0.8001 0.0000; neighbours 12 Mg at 3.17 Å
Mg ×6 at 0.8000 0.8001 0.0000; neighbours 12 Mg at 3.17 Å
Mg ×6 at 0.3998 0.9997 0.0000; neighbours 12 Mg at 3.17–3.19 Å
Mg ×1 at 0.0000 0.0000 0.0000; neighbours 12 Mg at 3.17 Å
Mg ×3 at 0.5999 0.1999 0.0000; neighbours 12 Mg at 3.17 Å
Mg ×3 at 0.8001 0.1999 0.0000; neighbours 12 Mg at 3.17 Å
V ×1 at 0.3333 0.6667 0.5000; neighbours 12 Mg at 3.08 Å
Volume 3391.1 Å³ per formula unit, formation energy 27 kcal/mol

---

Sr7CN6
Space group Pbcn (No. 60), 56 atoms in the conventional cell
Cell: a = 11.197 Å, b = 6.548 Å, c = 13.158 Å
Sr ×8 at 0.5446 0.7465 0.9850; neighbours 6 N at 2.58–3.41 Å
Sr ×8 at 0.7143 0.8594 0.6223; neighbours 5 N at 2.49–3.42 Å
Sr ×8 at 0.7963 0.6274 0.8602; neighbours 6 N at 2.57–3.28 Å
Sr ×4 at 0.5000 0.4599 0.7500; neighbours 4 N at 2.54–2.83 Å
C ×4 at 0.5000 0.9338 0.7500; neighbours 4 N at 1.55–1.58 Å
N ×8 at 0.6067 0.7939 0.7875; neighbours 1 C at 1.58 Å, 5 Sr at 2.52–2.71 Å
N ×8 at 0.6661 0.5900 0.4943; neighbours 7 Sr at 2.50–3.41 Å
N ×8 at 0.9654 0.5723 0.6588; neighbours 1 C at 1.55 Å, 7 Sr at 2.49–3.42 Å
Volume 241.2 Å³ per formula unit, formation energy -143 kcal/mol

---

Na7Sc2In2SiP5O24
Space group P1 (No. 1), 123 atoms in the conventional cell
Cell: a = 8.985 Å, b = 8.985 Å, c = 21.851 Å, α = 90.18 °, β = 90.08 °, γ = 119.99 °
Na: neighbours 6 to 8 O at 2.30–3.03 Å
Sc: neighbours 6 O at 1.99–2.17 Å
In: neighbours 6 O at 2.03–2.25 Å
Si: neighbours 4 O at 1.61–1.63 Å
P: neighbours 4 O at 1.52–1.55 Å
O: neighbours 0 to 1 P at 1.52–1.55 Å, 0 to 1 Sc at 1.99–2.17 Å, 1 to 3 Na at 2.30–3.03 Å, 0 to 1 In at 2.03–2.25 Å, 0 to 1 Si at 1.61–1.63 Å
Volume 509.3 Å³ per formula unit, formation energy -2589 kcal/mol

---

CeSe2
Space group P1 (No. 1), 36 atoms in the conventional cell
Cell: a = 10.448 Å, b = 11.049 Å, c = 11.202 Å, α = 77.28 °, β = 71.83 °, γ = 79.74 °
Ce ×1 at 0.7643 0.0697 0.4173; neighbours 8 Se at 2.94–3.15 Å
Ce ×1 at 0.3983 0.8333 0.0504; neighbours 7 Se at 2.90–3.94 Å
Ce ×1 at 0.0789 0.4295 0.7478; neighbours 8 Se at 2.93–3.28 Å
Ce ×1 at 0.7250 0.4116 0.1033; neighbours 8 Se at 2.95–3.31 Å
Ce ×1 at 0.1204 0.7244 0.4058; neighbours 8 Se at 2.88–3.98 Å
Ce ×1 at 0.3663 0.1247 0.7556; neighbours 7 Se at 2.82–3.96 Å
Ce ×1 at 0.2313 0.9317 0.5845; neighbours 8 Se at 2.93–3.22 Å
Ce ×1 at 0.5917 0.1757 0.9490; neighbours 7 Se at 2.88–3.81 Å
Ce ×1 at 0.9252 0.5673 0.2533; neighbours 8 Se at 2.94–3.23 Å
Ce ×1 at 0.2779 0.5874 0.8967; neighbours 8 Se at 2.92–3.32 Å
Ce ×1 at 0.8810 0.2753 0.5940; neighbours 8 Se at 2.86–4.01 Å
Ce ×1 at 0.6369 0.8761 0.2405; neighbours 7 Se at 2.72–3.85 Å
Se ×1 at 0.7889 0.3399 0.3594; neighbours 4 Ce at 2.94–3.05 Å
Se ×1 at 0.3452 0.8701 0.3155; neighbours 4 Ce at 2.88–3.06 Å
Se ×1 at 0.3649 0.3798 0.7565; neighbours 4 Ce at 2.82–3.81 Å
Se ×1 at 0.2040 0.6620 0.6420; neighbours 4 Ce at 2.93–3.09 Å
Se ×1 at 0.6636 0.1239 0.6862; neighbours 4 Ce at 2.86–3.02 Å
Se ×1 at 0.6405 0.6282 0.2456; neighbours 4 Ce at 2.72–3.94 Å
Se ×1 at 0.9582 0.9108 0.5733; neighbours 1 Se at 2.39 Å, 4 Ce at 2.95–4.01 Å
Se ×1 at 0.6721 0.9007 0.9837; neighbours 3 Ce at 2.74–2.98 Å
Se ×1 at 0.0578 0.3993 0.0377; neighbours 1 Se at 2.40 Å, 4 Ce at 3.13–3.31 Å
Se ×1 at 0.9437 0.5969 0.9648; neighbours 1 Se at 2.40 Å, 4 Ce at 3.12–3.32 Å
Se ×1 at 0.0409 0.0878 0.4206; neighbours 1 Se at 2.39 Å, 4 Ce at 2.94–3.98 Å
Se ×1 at 0.3234 0.1012 0.0250; neighbours 3 Ce at 2.87–2.90 Å
Se ×1 at 0.8871 0.8356 0.2897; neighbours 4 Ce at 2.78–3.11 Å
Se ×1 at 0.3071 0.8594 0.8236; neighbours 4 Ce at 2.92–2.99 Å
Se ×1 at 0.8061 0.3411 0.8488; neighbours 4 Ce at 2.93–2.97 Å
Se ×1 at 0.1085 0.1649 0.7053; neighbours 4 Ce at 2.86–3.06 Å
Se ×1 at 0.6968 0.1348 0.1721; neighbours 4 Ce at 2.92–3.03 Å
Se ×1 at 0.1912 0.6630 0.1511; neighbours 4 Ce at 2.91–2.97 Å
Se ×1 at 0.5572 0.8926 0.5154; neighbours 1 Se at 2.38 Å, 4 Ce at 2.97–3.96 Å
Se ×1 at 0.5468 0.5909 0.9376; neighbours 1 Se at 2.39 Å, 3 Ce at 2.99–3.17 Å
Se ×1 at 0.1045 0.4443 0.4465; neighbours 1 Se at 2.39 Å, 4 Ce at 3.06–3.27 Å
Se ×1 at 0.4515 0.4112 0.0743; neighbours 1 Se at 2.39 Å, 3 Ce at 2.98–3.21 Å
Se ×1 at 0.8970 0.5562 0.5510; neighbours 1 Se at 2.39 Å, 4 Ce at 3.06–3.28 Å
Se ×1 at 0.4461 0.0990 0.4762; neighbours 1 Se at 2.38 Å, 4 Ce at 2.95–3.85 Å
Volume 99.2 Å³ per formula unit, formation energy -116 kcal/mol